Relaxed crystal structures (calculated, from a machine-learned potential, ±0.05 eV per atom)

### Li5BiP4O14
Space group P-1 (No. 2), 48 atoms in the conventional cell
Cell: a = 7.203 Å, b = 8.372 Å, c = 9.758 Å, α = 76.93 °, β = 75.94 °, γ = 68.67 °
Li ×2 at 0.3311 0.1975 0.2922; neighbours 4 O at 1.95–2.10 Å
Li ×2 at 0.3445 0.2380 0.6232; neighbours 4 O at 1.98–2.20 Å
Li ×2 at 0.7505 0.2696 0.0945; neighbours 4 O at 1.99–2.16 Å
Li ×2 at 0.0277 0.4660 0.1374; neighbours 5 O at 1.97–2.21 Å
Li ×2 at 0.4404 0.4827 0.3442; neighbours 4 O at 1.97–2.05 Å
Bi ×2 at 0.8808 0.1360 0.7580; neighbours 7 O at 2.18–2.77 Å
P ×2 at 0.1654 0.1435 0.9635; neighbours 4 O at 1.50–1.60 Å
P ×2 at 0.6879 0.0987 0.4554; neighbours 4 O at 1.51–1.60 Å
P ×2 at 0.4172 0.3374 0.9570; neighbours 4 O at 1.50–1.63 Å
P ×2 at 0.8684 0.3696 0.4218; neighbours 4 O at 1.49–1.62 Å
O ×2 at 0.2242 0.0607 0.6191; neighbours 1 P at 1.52 Å, 1 Li at 1.98 Å, 1 Bi at 2.44 Å
O ×2 at 0.0667 0.2019 0.1067; neighbours 1 P at 1.51 Å, 2 Li at 2.16–2.21 Å, 1 Bi at 2.77 Å
O ×2 at 0.7960 0.0460 0.0322; neighbours 1 P at 1.50 Å, 1 Li at 1.99 Å, 1 Bi at 2.59 Å
O ×2 at 0.6576 0.0586 0.6180; neighbours 1 P at 1.52 Å, 2 Li at 2.10–2.20 Å, 1 Bi at 2.66 Å
O ×2 at 0.0442 0.2590 0.8447; neighbours 1 P at 1.55 Å, 1 Li at 2.21 Å, 1 Bi at 2.22 Å
O ×2 at 0.4973 0.2310 0.4084; neighbours 1 P at 1.51 Å, 3 Li at 1.96–2.12 Å
O ×2 at 0.3791 0.1749 0.9169; neighbours 2 P at 1.60–1.63 Å
O ×2 at 0.0689 0.3737 0.3366; neighbours 1 P at 1.49 Å, 2 Li at 1.95–1.97 Å
O ×2 at 0.4598 0.2952 0.1061; neighbours 1 P at 1.50 Å, 2 Li at 1.97–2.00 Å
O ×2 at 0.8627 0.1853 0.4002; neighbours 2 P at 1.60–1.62 Å
O ×2 at 0.6001 0.3521 0.8408; neighbours 1 P at 1.54 Å, 1 Li at 2.02 Å, 1 Bi at 2.28 Å
O ×2 at 0.8425 0.3563 0.5851; neighbours 1 P at 1.54 Å, 1 Li at 2.05 Å, 1 Bi at 2.18 Å
O ×2 at 0.2278 0.4920 0.9406; neighbours 1 P at 1.51 Å, 3 Li at 2.00–2.12 Å
O ×2 at 0.3129 0.4850 0.6252; neighbours 1 P at 1.51 Å, 2 Li at 1.99 Å
Volume 262.7 Å³ per formula unit, formation energy -59.12 eV per formula unit

---

### CuHgSI
Space group Pna2_1 (No. 33), 16 atoms in the conventional cell
Cell: a = 7.150 Å, b = 8.291 Å, c = 6.930 Å
Cu ×4 at 0.0789 0.8681 0.2939; neighbours 2 S at 2.30 Å, 2 I at 2.62–2.69 Å
Hg ×4 at 0.0262 0.4589 0.1829; neighbours 2 S at 2.37 Å, 2 I at 3.21–3.25 Å
S ×4 at 0.1135 0.3418 0.8836; neighbours 2 Cu at 2.30 Å, 2 Hg at 2.37 Å
I ×4 at 0.9056 0.1299 0.4061; neighbours 2 Cu at 2.62–2.69 Å, 2 Hg at 3.21–3.25 Å
Volume 102.7 Å³ per formula unit, formation energy -1.34 eV per formula unit

---

### YHg3
Space group P6_3/mmc (No. 194), 8 atoms in the conventional cell
Cell: a = 6.499 Å, c = 4.870 Å
Y ×2 at 0.6667 0.3333 0.7500; neighbours 12 Hg at 3.09–3.25 Å, 6 Y at 4.47 Å
Hg ×6 at 0.6712 0.8356 0.7500; neighbours 8 Hg at 3.06–3.29 Å, 4 Y at 3.09–3.25 Å
Volume 89.1 Å³ per formula unit, formation energy -2.10 eV per formula unit
Same arrangement of atoms: WRh3, MoCo3, MoIr3, GdCd3

---

### Na2ZrSi6O19
Space group P1 (No. 1), 28 atoms in the conventional cell
Cell: a = 7.504 Å, b = 7.516 Å, c = 7.600 Å, α = 82.25 °, β = 87.22 °, γ = 75.59 °
Na ×1 at 0.9709 0.9965 0.5098; neighbours 6 O at 2.34–2.53 Å
Na ×1 at 0.4731 0.0552 0.0370; neighbours 5 O at 2.36–2.43 Å
Zr ×1 at 0.9841 0.0048 0.9969; neighbours 6 O at 2.04–2.11 Å
Si ×1 at 0.7405 0.3083 0.2784; neighbours 4 O at 1.57–1.69 Å
Si ×1 at 0.7249 0.7286 0.2384; neighbours 4 O at 1.58–1.66 Å
Si ×1 at 0.6406 0.3002 0.6908; neighbours 4 O at 1.58–1.68 Å
Si ×1 at 0.3161 0.7294 0.3123; neighbours 4 O at 1.57–1.68 Å
Si ×1 at 0.2353 0.2733 0.7401; neighbours 4 O at 1.58–1.66 Å
Si ×1 at 0.2337 0.6777 0.7136; neighbours 4 O at 1.58–1.68 Å
O ×1 at 0.7946 0.1924 0.8285; neighbours 1 Si at 1.58 Å, 1 Zr at 2.08 Å
O ×1 at 0.1717 0.8345 0.1680; neighbours 1 Si at 1.57 Å, 1 Zr at 2.04 Å
O ×1 at 0.4058 0.4509 0.1542; neighbours 2 O at 1.42–1.45 Å
O ×1 at 0.1760 0.1601 0.9145; neighbours 1 Si at 1.58 Å, 1 Zr at 2.09 Å, 1 Na at 2.36 Å
O ×1 at 0.0944 0.8317 0.8081; neighbours 1 Si at 1.58 Å, 1 Zr at 2.07 Å, 1 Na at 2.53 Å
O ×1 at 0.8981 0.1479 0.2151; neighbours 1 Si at 1.57 Å, 1 Zr at 2.09 Å, 1 Na at 2.39 Å
O ×1 at 0.7823 0.8580 0.0752; neighbours 1 Si at 1.58 Å, 1 Zr at 2.11 Å, 1 Na at 2.43 Å
O ×1 at 0.1587 0.4936 0.7131; neighbours 2 Si at 1.60–1.62 Å
O ×1 at 0.1587 0.1872 0.5768; neighbours 1 Si at 1.66 Å, 1 Na at 2.36 Å
O ×1 at 0.4450 0.6123 0.8018; neighbours 1 O at 1.48 Å, 1 Si at 1.68 Å
O ×1 at 0.7734 0.5109 0.2263; neighbours 2 Si at 1.60 Å
O ×1 at 0.4590 0.2227 0.7401; neighbours 2 Si at 1.62 Å, 1 Na at 2.42 Å
O ×1 at 0.2476 0.7695 0.5096; neighbours 2 Si at 1.60–1.62 Å, 1 Na at 2.34 Å
O ×1 at 0.8342 0.7759 0.4049; neighbours 1 Si at 1.66 Å, 1 Na at 2.39 Å
O ×1 at 0.5516 0.2877 0.1782; neighbours 1 O at 1.42 Å, 1 Si at 1.69 Å, 1 Na at 2.37 Å
O ×1 at 0.7165 0.2640 0.4919; neighbours 2 Si at 1.62 Å, 1 Na at 2.40 Å
O ×1 at 0.5043 0.7963 0.2673; neighbours 2 Si at 1.62 Å, 1 Na at 2.41 Å
O ×1 at 0.5721 0.5323 0.6624; neighbours 1 O at 1.48 Å, 1 Si at 1.68 Å
O ×1 at 0.3516 0.4982 0.3316; neighbours 1 O at 1.45 Å, 1 Si at 1.68 Å
Volume 411.4 Å³ per formula unit, formation energy -68.15 eV per formula unit

---

### CsVTeO6
Space group Ima2 (No. 46), 36 atoms in the conventional cell
Cell: a = 7.065 Å, b = 9.832 Å, c = 7.269 Å
Cs ×4 at 0.7500 0.6217 0.0047; neighbours 18 O at 2.95–3.73 Å
V ×4 at 0.7500 0.2392 0.2813; neighbours 6 O at 1.61–2.24 Å
Te ×4 at 0.5000 0.0000 0.9959; neighbours 6 O at 1.90–1.93 Å
O ×4 at 0.7500 0.5780 0.4955; neighbours 2 Te at 1.93 Å, 3 Cs at 2.95–3.73 Å
O ×4 at 0.7500 0.1842 0.4906; neighbours 2 V at 1.61–2.24 Å, 3 Cs at 3.01–3.59 Å
O ×8 at 0.0606 0.8738 0.1840; neighbours 1 V at 1.88 Å, 1 Te at 1.90 Å, 3 Cs at 3.20–3.63 Å
O ×8 at 0.4371 0.8740 0.8071; neighbours 1 V at 1.88 Å, 1 Te at 1.90 Å, 3 Cs at 3.12–3.62 Å
Volume 126.2 Å³ per formula unit, formation energy -16.84 eV per formula unit

---

### CrH20N2O6F5
Space group C2/c (No. 15), 136 atoms in the conventional cell
Cell: a = 17.540 Å, b = 6.369 Å, c = 12.154 Å, β = 90.40 °
Cr ×4 at 0.5000 0.5000 0.5000; neighbours 6 O at 1.79–2.02 Å
H ×8 at 0.6383 0.0215 0.9057; neighbours 1 N at 1.02 Å
H ×8 at 0.5725 0.9713 0.7993; neighbours 1 N at 1.04 Å
H ×8 at 0.9002 0.0310 0.8332; neighbours 1 O at 1.05 Å
H ×8 at 0.6293 0.2087 0.7943; neighbours 1 N at 1.06 Å
H ×8 at 0.7754 0.0528 0.4071
H ×8 at 0.5430 0.1774 0.5715; neighbours 1 O at 0.97 Å
H ×8 at 0.6113 0.8330 0.5792; neighbours 1 F at 0.96 Å
H ×8 at 0.8983 0.0286 0.6362; neighbours 1 O at 1.00 Å
H ×8 at 0.5358 0.7094 0.6666; neighbours 1 O at 1.00 Å
H ×8 at 0.7633 0.0407 0.4655
N ×8 at 0.6161 0.0632 0.8312; neighbours 3 H at 1.02–1.06 Å
O ×8 at 0.9189 0.1030 0.5706; neighbours 1 H at 1.00 Å, 1 Cr at 1.79 Å
O ×8 at 0.5692 0.6310 0.6141; neighbours 2 H at 1.00–1.05 Å, 1 Cr at 2.02 Å
O ×8 at 0.9961 0.7584 0.5789; neighbours 1 H at 0.97 Å, 1 Cr at 1.81 Å
F ×8 at 0.6295 0.9732 0.5647; neighbours 1 H at 0.96 Å
F ×8 at 0.6349 0.4312 0.7525
F ×4 at 0.5000 0.8478 0.7500
Volume 339.4 Å³ per formula unit, formation energy -30.16 eV per formula unit

---

### InTe
Space group Fm-3m (No. 225), 8 atoms in the conventional cell
Cell: a = 6.151 Å
In ×4 at 0.5000 0.5000 0.0000; neighbours 6 Te at 3.08 Å
Te ×4 at 0.0000 0.5000 0.0000; neighbours 6 In at 3.08 Å
Volume 58.2 Å³ per formula unit, formation energy -0.71 eV per formula unit
Same arrangement of atoms: LiF, FeO, CdS, SrS

---

### Mg3Sn
Space group Imm2 (No. 44), 8 atoms in the conventional cell
Cell: a = 3.278 Å, b = 10.321 Å, c = 5.387 Å
Mg ×2 at 0.5000 0.0000 0.1625; neighbours 4 Sn at 3.12–3.18 Å, 8 Mg at 3.14–3.28 Å
Mg ×4 at 0.0000 0.7475 0.0009; neighbours 9 Mg at 3.14–3.28 Å, 3 Sn at 3.16 Å
Sn ×2 at 0.5000 0.5000 0.1693; neighbours 10 Mg at 3.12–3.18 Å, 2 Sn at 3.28 Å
Volume 91.1 Å³ per formula unit, formation energy -0.29 eV per formula unit